Crystal structures (computed, ±0.05 eV per atom)

ScAgZn2
Space group Fm-3m (No. 225), 16 atoms in the conventional cell
Cell: a = 6.399 Å
Sc ×4 at 0.0000 0.0000 0.5000
Zn ×8 at 0.7500 0.7500 0.7500
Ag ×4 at 0.5000 0.0000 0.5000
Volume 65.5 Å³ per formula unit, formation energy −1.03 eV per formula unit
Same arrangement of atoms: Mg2YbAc

---

Ag2Se
Space group P2_12_12_1 (No. 19), 12 atoms in the conventional cell
Cell: a = 4.371 Å, b = 6.997 Å, c = 7.586 Å
Ag ×4 at 0.0207 0.7278 0.8686
Ag ×4 at 0.6627 0.3828 0.9533
Se ×4 at 0.8826 0.9954 0.3403
Volume 58.0 Å³ per formula unit, formation energy −0.43 eV per formula unit